## Polymorphs of Tl2MoO4 (calculated, machine-learned potential, ±5 kJ/mol)

A) P-3m1, 134.3 Å³ per formula unit, relative energy 5.8 kJ/mol
   Tl: 7 O at 2.39–3.11 Å
   Tl: 6 O at 2.76 Å
   Tl: 6 O at 2.83 Å
   Mo: 4 O at 1.77 Å
   O: 1 Mo at 1.77 Å, 4 Tl at 2.76–3.11 Å
   O: 1 Mo at 1.78 Å, 1 Tl at 2.39 Å
B) C2, 132.4 Å³ per formula unit, relative energy 0.0 kJ/mol
   Tl: 4 O at 2.50–2.84 Å
   Tl: 6 O at 2.65–3.09 Å
   Tl: 6 O at 2.71–2.99 Å
   Mo: 4 O at 1.77 Å
   O: 1 Mo at 1.78 Å, 3 Tl at 2.71–3.09 Å
   O: 1 Mo at 1.77 Å, 3 Tl at 2.64–3.06 Å
   O: 1 Mo at 1.77 Å, 3 Tl at 2.65–2.99 Å
   O: 1 Mo at 1.77 Å, 1 Tl at 2.50 Å